Relaxed crystal structures (computed, machine-learned potential, ±0.07 eV per atom)

Ba8Nb7O24
Space group P3m1 (No. 156), 39 atoms in the conventional cell
Cell: a = 5.820 Å, c = 18.897 Å
Ba ×1; neighbours 12 O at 2.82–2.91 Å
Ba ×1; neighbours 12 O at 2.92–3.04 Å
Ba ×1; neighbours 12 O at 2.66–3.13 Å
Ba ×1; neighbours 12 O at 2.78–3.00 Å
Ba ×1; neighbours 12 O at 2.79–2.91 Å
Ba ×1; neighbours 12 O at 2.82–2.93 Å
Ba ×1; neighbours 12 O at 2.75–3.37 Å
Ba ×1; neighbours 12 O at 2.69–3.01 Å
Nb ×1; neighbours 6 O at 1.97–2.06 Å
Nb ×1; neighbours 6 O at 2.03–2.06 Å, 1 Nb at 2.52 Å
Nb ×1; neighbours 6 O at 2.05–2.06 Å, 1 Nb at 2.52 Å
Nb ×1; neighbours 6 O at 1.84–2.25 Å
Nb ×1; neighbours 6 O at 1.84–2.22 Å
Nb ×1; neighbours 6 O at 1.92–2.08 Å
Nb ×1; neighbours 6 O at 2.02 Å
O ×3; neighbours 2 Nb at 2.06 Å, 4 Ba at 2.78–2.91 Å
O ×3; neighbours 2 Nb at 1.92–2.22 Å, 4 Ba at 2.90–3.37 Å
O ×3; neighbours 2 Nb at 2.03–2.06 Å, 4 Ba at 2.91–3.01 Å
O ×3; neighbours 2 Nb at 1.97–2.25 Å, 4 Ba at 2.79–3.04 Å
O ×3; neighbours 1 Nb at 1.84 Å, 4 Ba at 2.66–2.97 Å
O ×3; neighbours 1 Nb at 1.84 Å, 4 Ba at 2.69–2.92 Å
O ×3; neighbours 2 Nb at 2.03–2.08 Å, 4 Ba at 2.82–3.13 Å
O ×3; neighbours 2 Nb at 2.02–2.05 Å, 4 Ba at 2.91 Å
Volume 554.3 Å³ per formula unit, formation energy −123.46 eV per formula unit

---

U2RhSi3
Space group Pmm2 (No. 25), 6 atoms in the conventional cell
Cell: a = 3.800 Å, b = 4.125 Å, c = 7.023 Å
U ×1; neighbours 10 Si at 2.99–3.04 Å, 2 Rh at 3.03 Å, 8 U at 3.80–4.13 Å
U ×1; neighbours 8 Si at 3.00–3.04 Å, 4 Rh at 3.04 Å, 8 U at 3.80–4.13 Å
Si ×1; neighbours 3 Si at 2.33–2.36 Å, 6 U at 3.00–3.03 Å
Si ×1; neighbours 1 Si at 2.33 Å, 2 Rh at 2.38 Å, 6 U at 3.04 Å
Si ×1; neighbours 1 Rh at 2.36 Å, 2 Si at 2.36 Å, 6 U at 2.99–3.04 Å
Rh ×1; neighbours 3 Si at 2.36–2.38 Å, 6 U at 3.03–3.04 Å
Volume 110.1 Å³ per formula unit, formation energy −3.91 eV per formula unit

---

Mg6TiBO8
Space group Amm2 (No. 38), 32 atoms in the conventional cell
Cell: a = 8.830 Å, b = 5.981 Å, c = 5.711 Å
Mg ×2; neighbours 6 O at 2.07–2.28 Å
Mg ×2; neighbours 6 O at 2.00–2.07 Å
Mg ×8; neighbours 6 O at 2.07–2.37 Å
Ti ×2; neighbours 6 O at 1.96–2.54 Å
B ×2; neighbours 2 O at 1.43 Å
O ×4; neighbours 5 Mg at 2.07–2.28 Å, 1 Ti at 2.15 Å
O ×4; neighbours 5 Mg at 2.00–2.08 Å
O ×4; neighbours 1 B at 1.43 Å, 2 Ti at 1.96–2.54 Å, 2 Mg at 2.37 Å
O ×4; neighbours 6 Mg at 2.07–2.15 Å
Volume 150.8 Å³ per formula unit, formation energy −43.93 eV per formula unit

---

Pr2Se3O16
Space group P2_1/c (No. 14), 84 atoms in the conventional cell
Cell: a = 12.779 Å, b = 7.242 Å, c = 19.347 Å, β = 128.80 °
Pr ×4; neighbours 9 O at 2.36–2.74 Å
Pr ×4; neighbours 7 O at 2.31–2.85 Å
Se ×4; neighbours 4 O at 1.62 Å
Se ×4; neighbours 4 O at 1.59–1.68 Å
Se ×4; neighbours 4 O at 1.63 Å
O ×4; neighbours 1 Se at 1.63 Å, 1 Pr at 2.41 Å
O ×4; neighbours 1 Se at 1.63 Å, 1 Pr at 2.39 Å
O ×4; neighbours 1 Se at 1.62 Å, 1 Pr at 2.32 Å
O ×4; neighbours 1 Se at 1.63 Å, 1 Pr at 2.31 Å
O ×4; neighbours 1 Se at 1.68 Å, 2 Pr at 2.48–2.50 Å
O ×4; neighbours 1 Se at 1.67 Å, 2 Pr at 2.48–2.62 Å
O ×4; neighbours 1 Se at 1.59 Å
O ×4; neighbours 1 Se at 1.63 Å, 1 Pr at 2.36 Å
O ×4; neighbours 1 Se at 1.64 Å, 1 Pr at 2.46 Å
O ×4; neighbours 1 Se at 1.64 Å, 1 Pr at 2.35 Å
O ×4; neighbours 1 Se at 1.64 Å, 1 Pr at 2.43 Å
O ×4; neighbours 1 Se at 1.63 Å, 1 Pr at 2.36 Å
O ×4; neighbours 1 Pr at 2.74 Å
O ×4; neighbours 1 Pr at 2.73 Å
O ×4; neighbours 1 O at 1.20 Å
O ×4; neighbours 1 O at 1.20 Å, 1 Pr at 2.85 Å
Volume 348.9 Å³ per formula unit, formation energy −24.77 eV per formula unit

---

Relaxed crystal structures (±0.05 eV/atom)

### AlFe3O
Space group Pm-3m (No. 221), 5 atoms in the conventional cell
Cell: a = 3.827 Å
Al ×1 at 0.5000 0.5000 0.5000; neighbours 12 Fe at 2.71 Å
Fe ×3 at 0.5000 0.0000 0.0000; neighbours 2 O at 1.91 Å, 4 Al at 2.71 Å, 8 Fe at 2.71 Å
O ×1 at 0.0000 0.0000 0.0000; neighbours 6 Fe at 1.91 Å
Volume 56.0 Å³ per formula unit, formation energy -0.312 eV/atom

### Na3AsSO15
Space group P2_12_12_1 (No. 19), 80 atoms in the conventional cell
Cell: a = 7.662 Å, b = 12.139 Å, c = 15.629 Å
Na ×4 at 0.1625 0.7934 0.0989; neighbours 7 O at 2.16–2.78 Å
Na ×4 at 0.6172 0.6970 0.1974; neighbours 6 O at 2.19–2.84 Å
Na ×4 at 0.1608 0.7254 0.5517; neighbours 6 O at 2.21–2.96 Å
As ×4 at 0.9364 0.6076 0.7279; neighbours 4 O at 1.62–2.02 Å
S ×4 at 0.9358 0.3701 0.1535; neighbours 2 O at 1.52–1.56 Å
O ×4 at 0.8639 0.6869 0.8054; neighbours 1 As at 1.64 Å, 2 Na at 2.16–2.40 Å
O ×4 at 0.9091 0.4755 0.7352; neighbours 1 As at 1.62 Å, 1 Na at 2.19 Å
O ×4 at 0.1085 0.6618 0.6816; neighbours 1 As at 1.64 Å, 2 Na at 2.21–2.55 Å
O ×4 at 0.2413 0.1416 0.8641; neighbours 1 S at 1.52 Å, 1 As at 2.02 Å
O ×4 at 0.3450 0.7897 0.9452; neighbours 2 O at 1.34 Å, 3 Na at 2.72–2.84 Å
O ×4 at 0.8532 0.9683 0.9700; neighbours 1 O at 1.20 Å
O ×4 at 0.2865 0.5872 0.0849; neighbours 1 O at 1.20 Å, 1 Na at 2.69 Å
O ×4 at 0.6750 0.6864 0.0464; neighbours 1 O at 1.34 Å, 2 Na at 2.29–2.40 Å
O ×4 at 0.8903 0.7376 0.1355; neighbours 1 O at 1.35 Å, 2 Na at 2.27–2.36 Å
O ×4 at 0.7261 0.5533 0.4263; neighbours 1 O at 1.20 Å, 1 Na at 2.75 Å
O ×4 at 0.2093 0.5866 0.3098; neighbours 1 O at 1.20 Å
O ×4 at 0.9545 0.7538 0.4500; neighbours 1 O at 1.54 Å, 2 Na at 2.26 Å
O ×4 at 0.7925 0.9035 0.6253; neighbours 1 O at 1.20 Å
O ×4 at 0.4748 0.6212 0.5644; neighbours 1 O at 1.54 Å, 1 S at 1.56 Å, 2 Na at 2.72–2.96 Å
O ×4 at 0.8600 0.5173 0.3973; neighbours 1 O at 1.20 Å, 1 Na at 2.72 Å
Volume 363.4 Å³ per formula unit, formation energy -0.671 eV/atom

### Nd10Se14O
Space group I4_1/acd (No. 142), 200 atoms in the conventional cell, origin choice 2
Cell: a = 15.479 Å, c = 20.448 Å
Nd ×32 at 0.7769 0.3800 0.2025; neighbours 8 Se at 2.90–3.50 Å
Nd ×32 at 0.0052 0.6205 0.1901; neighbours 1 O at 2.41 Å, 8 Se at 2.86–3.96 Å
Nd ×16 at 0.6341 0.8841 0.6250; neighbours 8 Se at 2.93–3.13 Å
Se ×32 at 0.1315 0.2725 0.2476; neighbours 6 Nd at 2.86–3.96 Å
Se ×32 at 0.8211 0.5935 0.1571; neighbours 6 Nd at 2.96–3.50 Å
Se ×32 at 0.8206 0.2888 0.0781; neighbours 5 Nd at 2.93–3.06 Å
Se ×16 at 0.2500 0.1046 0.5000; neighbours 6 Nd at 2.92–3.13 Å
O ×8 at 0.0000 0.2500 0.8750; neighbours 4 Nd at 2.41 Å
Volume 612.4 Å³ per formula unit, formation energy -2.327 eV/atom

### ZnFe2O4
Space group Pnma (No. 62), 28 atoms in the conventional cell
Cell: a = 9.120 Å, b = 2.901 Å, c = 10.273 Å
Zn ×4 at 0.2457 0.7500 0.8546; neighbours 5 O at 2.16–2.24 Å
Fe ×4 at 0.0924 0.2500 0.6031; neighbours 6 O at 1.92–2.08 Å
Fe ×4 at 0.9379 0.7500 0.8792; neighbours 6 O at 1.94–2.09 Å
O ×4 at 0.5929 0.2500 0.5689; neighbours 3 Fe at 1.97–2.09 Å, 2 Zn at 2.16 Å
O ×4 at 0.4474 0.2500 0.2204; neighbours 3 Fe at 1.92–1.94 Å, 1 Zn at 2.24 Å
O ×4 at 0.8785 0.2500 0.5394; neighbours 3 Fe at 2.06–2.08 Å, 2 Zn at 2.18 Å
O ×4 at 0.6982 0.7500 0.3249; neighbours 3 Fe at 1.99–2.05 Å
Volume 67.9 Å³ per formula unit, formation energy -1.632 eV/atom

### Nd2RuIr
Space group Fm-3m (No. 225), 16 atoms in the conventional cell
Cell: a = 6.938 Å
Nd ×8 at 0.7500 0.2500 0.2500; neighbours 4 Ir at 3.00 Å, 4 Ru at 3.00 Å, 18 Nd at 3.47–4.91 Å
Ir ×4 at 0.5000 0.0000 0.5000; neighbours 8 Nd at 3.00 Å, 6 Ru at 3.47 Å
Ru ×4 at 0.5000 0.5000 0.5000; neighbours 8 Nd at 3.00 Å, 6 Ir at 3.47 Å
Volume 83.5 Å³ per formula unit, formation energy -0.369 eV/atom

### ZnSnSb2
Space group I-42d (No. 122), 16 atoms in the conventional cell
Cell: a = 6.250 Å, c = 12.550 Å
Zn ×4 at 0.5000 0.0000 0.7500; neighbours 4 Sb at 2.63 Å
Sn ×4 at 0.0000 0.5000 0.7500; neighbours 4 Sb at 2.80 Å
Sb ×8 at 0.2734 0.2500 0.6250; neighbours 2 Zn at 2.63 Å, 2 Sn at 2.80 Å
Volume 122.6 Å³ per formula unit, formation energy -0.102 eV/atom

### Mg14CeBi
Space group P-6m2 (No. 187), 16 atoms in the conventional cell
Cell: a = 6.531 Å, c = 10.469 Å
Ce ×1 at 0.3333 0.6667 0.5000; neighbours 12 Mg at 3.26 Å
Mg ×3 at 0.3487 0.1743 0.5000; neighbours 10 Mg at 3.12–3.42 Å, 2 Ce at 3.27 Å
Mg ×3 at 0.3264 0.1632 0.0000; neighbours 10 Mg at 3.20–3.33 Å, 2 Bi at 3.27 Å
Mg ×6 at 0.5010 0.4990 0.7535; neighbours 1 Bi at 3.20 Å, 10 Mg at 3.20–3.29 Å, 1 Ce at 3.26 Å
Mg ×2 at 0.0000 0.0000 0.7383; neighbours 12 Mg at 3.18–3.30 Å
Bi ×1 at 0.3333 0.6667 0.0000; neighbours 12 Mg at 3.20–3.27 Å
Volume 386.8 Å³ per formula unit, formation energy -0.022 eV/atom

### Li3Cr4PO19
Space group P1 (No. 1), 27 atoms in the conventional cell
Cell: a = 7.349 Å, b = 7.645 Å, c = 7.738 Å, α = 108.45 °, β = 99.96 °, γ = 104.10 °
Li ×1 at 0.4411 0.0161 0.0349; neighbours 4 O at 1.92–2.04 Å
Li ×1 at 0.9718 0.6115 0.1013; neighbours 5 O at 1.96–2.28 Å
Li ×1 at 0.9292 0.0823 0.5737; neighbours 4 O at 1.94–2.17 Å
Cr ×1 at 0.8190 0.8945 0.8879; neighbours 4 O at 1.61–1.82 Å
Cr ×1 at 0.4833 0.4792 0.1133; neighbours 4 O at 1.60–1.86 Å
Cr ×1 at 0.4497 0.0867 0.4703; neighbours 4 O at 1.60–1.82 Å
Cr ×1 at 0.0550 0.4240 0.4088; neighbours 4 O at 1.59–1.85 Å
P ×1 at 0.4919 0.5445 0.5317; neighbours 4 O at 1.52–1.54 Å
O ×1 at 0.9603 0.9984 0.7871; neighbours 1 Cr at 1.61 Å, 1 Li at 1.95 Å
O ×1 at 0.9471 0.8447 0.0451; neighbours 1 Cr at 1.61 Å, 1 Li at 2.01 Å
O ×1 at 0.6889 0.0230 0.9753; neighbours 1 Cr at 1.61 Å, 1 Li at 1.95 Å
O ×1 at 0.6532 0.6625 0.7141; neighbours 1 P at 1.52 Å, 1 Cr at 1.82 Å
O ×1 at 0.3002 0.5737 0.5691; neighbours 1 P at 1.54 Å, 1 Cr at 1.85 Å
O ×1 at 0.5332 0.6124 0.3720; neighbours 1 P at 1.53 Å, 1 Cr at 1.86 Å
O ×1 at 0.4755 0.3314 0.4758; neighbours 1 P at 1.52 Å, 1 Cr at 1.82 Å
O ×1 at 0.6909 0.5117 0.0663; neighbours 1 Cr at 1.61 Å, 1 Li at 1.96 Å
O ×1 at 0.6622 0.0842 0.5646; neighbours 1 Cr at 1.61 Å, 1 Li at 1.95 Å
O ×1 at 0.3770 0.2514 0.0642; neighbours 1 Cr at 1.61 Å, 1 Li at 1.92 Å
O ×1 at 0.3738 0.9479 0.2487; neighbours 1 Cr at 1.61 Å, 1 Li at 1.99 Å
O ×1 at 0.3482 0.5660 0.0008; neighbours 1 Cr at 1.60 Å
O ×1 at 0.2977 0.0242 0.5826; neighbours 1 Cr at 1.60 Å
O ×1 at 0.9046 0.5209 0.4929; neighbours 1 Cr at 1.59 Å
O ×1 at 0.0560 0.4310 0.2023; neighbours 1 Cr at 1.62 Å, 1 Li at 1.96 Å
O ×1 at 0.0144 0.2049 0.4045; neighbours 1 Cr at 1.62 Å, 1 Li at 1.94 Å
O ×1 at 0.2082 0.7872 0.8464; neighbours 1 Li at 2.04 Å
O ×1 at 0.9621 0.8232 0.3805; neighbours 2 Li at 2.17–2.28 Å
O ×1 at 0.9839 0.4111 0.8341; neighbours 1 Li at 2.18 Å
Volume 384.9 Å³ per formula unit, formation energy -1.390 eV/atom